Polymorphs of Hg4SbO6 (calculated, ±1.7 kcal/mol)

1) P-1, 160.8 Å³ per formula unit, relative energy 0.0 kcal/mol; a = 5.740 Å, b = 5.936 Å, c = 6.133 Å, α = 65.5 °, β = 65.3 °, γ = 61.6 °
   Hg (0.703, 0.213, 0.894): 5 O at 2.18–2.75 Å
   Hg (0.902, 0.391, 0.306): 3 O at 2.16–2.27 Å
   Sb (0.500, 0.000, 0.500): 6 O at 2.00–2.02 Å
   O (0.424, 0.675, 0.753): 1 Sb at 2.02 Å, 3 Hg at 2.25–2.42 Å
   O (0.843, 0.785, 0.290): 1 Sb at 2.00 Å, 3 Hg at 2.16–2.75 Å
   O (0.721, 0.965, 0.702): 1 Sb at 2.01 Å, 2 Hg at 2.18 Å
2) Fmmm, 172.4 Å³ per formula unit, relative energy 68.8 kcal/mol; a = 6.637 Å, b = 6.657 Å, c = 15.606 Å
   Hg (0.000, 0.500, 0.391): 4 O at 2.05–2.22 Å, 1 Hg at 2.66 Å
   Hg (0.000, 0.500, 0.221): 2 O at 2.19 Å, 1 Hg at 2.66 Å
   Sb (0.500, 0.500, 0.500): 6 O at 1.90–2.09 Å
   O (0.000, 0.785, 0.000): 1 Sb at 1.90 Å, 2 Hg at 2.22 Å
   O (0.691, 0.500, 0.394): 2 Hg at 2.05–2.19 Å, 1 Sb at 2.09 Å


Crystal structures (±0.05 eV per atom)

### KHgSb
Space group P6_3/mmc (No. 194), 6 atoms in the conventional cell
Cell: a = 4.766 Å, c = 10.023 Å
K ×2 at 0.0000 0.0000 0.0000; neighbours 6 Hg at 3.72 Å, 6 Sb at 3.72 Å, 8 K at 4.77–5.01 Å
Hg ×2 at 0.3333 0.6667 0.7500; neighbours 3 Sb at 2.75 Å, 6 K at 3.72 Å
Sb ×2 at 0.6667 0.3333 0.7500; neighbours 3 Hg at 2.75 Å, 6 K at 3.72 Å
Volume 98.6 Å³ per formula unit, formation energy -1.29 eV per formula unit

---

### Sb4Br2O5
Space group P2_1/c (No. 14), 22 atoms in the conventional cell
Cell: a = 6.558 Å, b = 5.140 Å, c = 13.372 Å, β = 98.52 °
Sb ×4 at 0.1959 0.1209 0.2995; neighbours 3 O at 1.98–2.07 Å, 1 Br at 2.98 Å
Sb ×4 at 0.8230 0.2229 0.4461; neighbours 4 O at 1.91–2.37 Å
Br ×4 at 0.4905 0.7934 0.8828; neighbours 1 Sb at 2.98 Å
O ×4 at 0.0710 0.6594 0.7096; neighbours 3 Sb at 1.98–2.37 Å
O ×4 at 0.9328 0.0053 0.5819; neighbours 3 Sb at 2.01–2.16 Å
O ×2 at 0.0000 0.5000 0.5000; neighbours 2 Sb at 1.91 Å
Volume 222.9 Å³ per formula unit, formation energy -14.46 eV per formula unit

---

### Tb3Pm
Space group P6_3/mmc (No. 194), 8 atoms in the conventional cell
Cell: a = 7.166 Å, c = 5.720 Å
Tb ×6 at 0.1661 0.3322 0.2500; neighbours 8 Tb at 3.53–3.60 Å, 4 Pm at 3.53–3.58 Å
Pm ×2 at 0.3333 0.6667 0.7500; neighbours 12 Tb at 3.53–3.58 Å
Volume 127.2 Å³ per formula unit, formation energy 0.03 eV per formula unit

---

### Pr16Re25B24
Space group C2/m (No. 12), 130 atoms in the conventional cell
Cell: a = 11.600 Å, b = 10.587 Å, c = 15.718 Å, β = 97.15 °
Pr ×4 at 0.1818 0.0000 0.1492; neighbours 6 B at 2.80–3.26 Å, 3 Pr at 3.02–3.17 Å, 9 Re at 3.21–3.42 Å
Pr ×4 at 0.1908 0.0000 0.6541; neighbours 6 B at 2.75–3.22 Å, 10 Re at 3.07–3.39 Å, 3 Pr at 3.07–3.12 Å
Pr ×8 at 0.4368 0.7496 0.4061; neighbours 6 B at 2.76–3.21 Å, 3 Pr at 3.06–3.13 Å, 10 Re at 3.07–3.38 Å
Pr ×8 at 0.4465 0.7400 0.9075; neighbours 6 B at 2.79–3.29 Å, 3 Pr at 3.02–3.18 Å, 9 Re at 3.21–3.45 Å
Pr ×4 at 0.6384 0.0000 0.1800; neighbours 6 B at 2.76 Å, 4 Pr at 3.07–4.17 Å, 9 Re at 3.17–3.36 Å
Pr ×4 at 0.6434 0.0000 0.6791; neighbours 6 B at 2.77 Å, 4 Pr at 3.06–4.17 Å, 9 Re at 3.26–3.37 Å
Re ×8 at 0.3256 0.7377 0.2032; neighbours 4 B at 2.20–2.25 Å, 3 Re at 2.52–2.77 Å, 7 Pr at 3.29–3.42 Å
Re ×8 at 0.3334 0.7337 0.7027; neighbours 4 B at 2.20–2.25 Å, 3 Re at 2.52–2.79 Å, 7 Pr at 3.30–3.42 Å
Re ×4 at 0.5944 0.0000 0.4675; neighbours 4 B at 2.20–2.25 Å, 3 Re at 2.53–2.80 Å, 7 Pr at 3.30–3.37 Å
Re ×4 at 0.5936 0.0000 0.9672; neighbours 4 B at 2.21–2.25 Å, 3 Re at 2.52–2.74 Å, 7 Pr at 3.31–3.45 Å
Re ×4 at 0.9097 0.0000 0.1695; neighbours 2 B at 2.21 Å, 5 Re at 2.65–3.04 Å, 5 Pr at 3.14–3.35 Å
Re ×4 at 0.9223 0.0000 0.6661; neighbours 2 B at 2.22 Å, 6 Re at 2.67–3.04 Å, 5 Pr at 3.14–3.38 Å
Re ×8 at 0.7848 0.1261 0.0444; neighbours 2 B at 2.21 Å, 5 Re at 2.65–3.03 Å, 5 Pr at 3.18–3.39 Å
Re ×8 at 0.7958 0.1252 0.5398; neighbours 2 B at 2.21–2.23 Å, 6 Re at 2.65–3.06 Å, 5 Pr at 3.11–3.38 Å
Re ×2 at 0.0000 0.0000 0.5000; neighbours 6 Re at 2.85 Å, 6 Pr at 3.07 Å
B ×8 at 0.4956 0.3475 0.2501; neighbours 1 B at 1.86 Å, 4 Re at 2.20–2.22 Å, 4 Pr at 2.80–3.26 Å
B ×8 at 0.3245 0.8269 0.0766; neighbours 1 B at 1.85 Å, 4 Re at 2.20–2.22 Å, 4 Pr at 2.79–3.29 Å
B ×8 at 0.3274 0.8256 0.5759; neighbours 1 B at 1.87 Å, 4 Re at 2.20–2.23 Å, 4 Pr at 2.81–3.21 Å
B ×8 at 0.5841 0.9141 0.3359; neighbours 3 B at 1.82–1.87 Å, 2 Re at 2.25 Å, 4 Pr at 2.75–2.77 Å
B ×8 at 0.5880 0.9139 0.8361; neighbours 3 B at 1.81–1.85 Å, 2 Re at 2.24 Å, 4 Pr at 2.76–2.80 Å
B ×8 at 0.4975 0.1721 0.2494; neighbours 3 B at 1.81–1.86 Å, 2 Re at 2.25 Å, 4 Pr at 2.76–2.79 Å
Volume 957.7 Å³ per formula unit, formation energy -19.54 eV per formula unit

---

### NaH6C2N3S2O2
Space group P2_1/c (No. 14), 128 atoms in the conventional cell
Cell: a = 8.567 Å, b = 19.766 Å, c = 8.375 Å, β = 91.30 °
Na ×4 at 0.2934 0.5069 0.0294; neighbours 4 O at 2.31–2.45 Å, 2 N at 2.58–2.72 Å
Na ×4 at 0.0223 0.4945 0.2934; neighbours 4 O at 2.31–2.45 Å, 2 N at 2.53–2.78 Å
H ×4 at 0.2203 0.7749 0.2779; neighbours 1 N at 1.02 Å
H ×4 at 0.2734 0.0508 0.2253; neighbours 1 O at 0.97 Å
H ×4 at 0.6891 0.4733 0.2947; neighbours 1 O at 0.99 Å
H ×4 at 0.2696 0.2868 0.2045; neighbours 1 N at 1.02 Å
H ×4 at 0.7894 0.3590 0.1667; neighbours 1 N at 1.01 Å
H ×4 at 0.0750 0.6125 0.4689; neighbours 1 O at 0.97 Å
H ×4 at 0.2559 0.3655 0.2839; neighbours 1 N at 1.01 Å
H ×4 at 0.1016 0.1086 0.0487; neighbours 1 O at 0.98 Å
H ×4 at 0.3594 0.4775 0.3858; neighbours 1 O at 0.98 Å
H ×4 at 0.4673 0.1095 0.3965; neighbours 1 O at 0.97 Å
H ×4 at 0.4528 0.3879 0.0770; neighbours 1 O at 0.97 Å
H ×4 at 0.3127 0.5509 0.3325; neighbours 1 O at 0.97 Å
C ×4 at 0.6422 0.3395 0.3441; neighbours 2 N at 1.31–1.35 Å, 1 S at 1.74 Å
C ×4 at 0.1267 0.3513 0.0838; neighbours 2 N at 1.31–1.37 Å, 1 S at 1.73 Å
C ×4 at 0.4341 0.1534 0.0330; neighbours 1 N at 1.31 Å, 2 S at 1.72–1.75 Å
C ×4 at 0.0839 0.6450 0.1123; neighbours 1 N at 1.32 Å, 2 S at 1.72–1.75 Å
S ×4 at 0.5433 0.2798 0.4553; neighbours 2 C at 1.74–1.75 Å
S ×4 at 0.2256 0.6614 0.2552; neighbours 1 C at 1.72 Å
S ×4 at 0.0385 0.2092 0.4625; neighbours 2 C at 1.73–1.75 Å
S ×4 at 0.2950 0.1665 0.1750; neighbours 1 C at 1.72 Å
N ×4 at 0.5908 0.4013 0.3640; neighbours 1 C at 1.31 Å, 1 N at 1.38 Å
N ×4 at 0.0674 0.4118 0.0677; neighbours 1 C at 1.31 Å, 1 N at 1.39 Å, 2 Na at 2.53–2.72 Å
N ×4 at 0.2522 0.3370 0.1833; neighbours 2 H at 1.01 Å, 1 C at 1.37 Å
N ×4 at 0.4711 0.4052 0.4714; neighbours 1 C at 1.31 Å, 1 N at 1.38 Å
N ×4 at 0.7645 0.3245 0.2512; neighbours 2 H at 1.01 Å, 1 C at 1.35 Å
N ×4 at 0.0550 0.5861 0.0446; neighbours 1 C at 1.32 Å, 1 N at 1.39 Å, 2 Na at 2.58–2.78 Å
O ×4 at 0.4872 0.0828 0.4921; neighbours 2 H at 0.97 Å, 2 Na at 2.42–2.45 Å
O ×4 at 0.2951 0.5034 0.3096; neighbours 2 H at 0.97 Å, 2 Na at 2.34 Å
O ×4 at 0.0122 0.4167 0.5056; neighbours 2 H at 0.97 Å, 2 Na at 2.35–2.45 Å
O ×4 at 0.2420 0.0058 0.2586; neighbours 2 H at 0.97 Å, 2 Na at 2.31 Å
Volume 177.2 Å³ per formula unit, formation energy -7.77 eV per formula unit

---

### Ba2H2C4O9
Space group P1 (No. 1), 34 atoms in the conventional cell
Cell: a = 6.150 Å, b = 8.639 Å, c = 9.195 Å, α = 64.63 °, β = 84.79 °, γ = 84.39 °
Ba ×1 at 0.7122 0.4530 0.2104; neighbours 11 O at 2.73–3.54 Å
Ba ×1 at 0.2688 0.5467 0.7898; neighbours 11 O at 2.73–3.56 Å
Ba ×1 at 0.2012 0.1355 0.5781; neighbours 10 O at 2.72–3.52 Å
Ba ×1 at 0.7777 0.8617 0.4175; neighbours 10 O at 2.74–3.56 Å
H ×1 at 0.3234 0.0585 0.9354; neighbours 1 O at 0.96 Å
H ×1 at 0.9274 0.0036 0.0247; neighbours 1 O at 0.97 Å
H ×1 at 0.7449 0.1318 0.0410; neighbours 1 O at 0.97 Å
H ×1 at 0.2840 0.8758 0.9587; neighbours 1 O at 0.97 Å
C ×1 at 0.3794 0.2120 0.1801; neighbours 2 O at 1.25 Å, 1 C at 1.55 Å
C ×1 at 0.6024 0.7866 0.8197; neighbours 2 O at 1.26 Å, 1 C at 1.55 Å
C ×1 at 0.1697 0.5754 0.3264; neighbours 2 O at 1.25 Å, 1 C at 1.54 Å
C ×1 at 0.8099 0.4192 0.6761; neighbours 2 O at 1.25 Å, 1 C at 1.54 Å
C ×1 at 0.3175 0.6736 0.3804; neighbours 2 O at 1.25 Å, 1 C at 1.54 Å
C ×1 at 0.6611 0.3136 0.6317; neighbours 2 O at 1.25 Å, 1 C at 1.54 Å
C ×1 at 0.1264 0.2209 0.1773; neighbours 2 O at 1.25–1.26 Å, 1 C at 1.55 Å
C ×1 at 0.8551 0.7767 0.8217; neighbours 2 O at 1.24–1.26 Å, 1 C at 1.55 Å
O ×1 at 0.0430 0.3120 0.0464; neighbours 1 C at 1.25 Å, 2 Ba at 2.73–2.90 Å
O ×1 at 0.9400 0.6822 0.9509; neighbours 1 C at 1.24 Å, 2 Ba at 2.73–2.85 Å
O ×1 at 0.4640 0.1295 0.3135; neighbours 1 C at 1.26 Å, 3 Ba at 2.75–3.06 Å
O ×1 at 0.5170 0.8685 0.6866; neighbours 1 C at 1.26 Å, 3 Ba at 2.76–3.04 Å
O ×1 at 0.7836 0.0105 0.0755; neighbours 2 H at 0.97 Å, 1 Ba at 2.84 Å
O ×1 at 0.2131 0.9903 0.9284; neighbours 2 H at 0.96 Å, 1 Ba at 2.92 Å
O ×1 at 0.0094 0.3737 0.6842; neighbours 1 C at 1.25 Å, 2 Ba at 2.76–2.78 Å
O ×1 at 0.9724 0.6255 0.3119; neighbours 1 C at 1.25 Å, 2 Ba at 2.75 Å
O ×1 at 0.4663 0.3043 0.6870; neighbours 1 C at 1.25 Å, 2 Ba at 2.78 Å
O ×1 at 0.5177 0.6657 0.3437; neighbours 1 C at 1.25 Å, 2 Ba at 2.75 Å
O ×1 at 0.4820 0.2973 0.0500; neighbours 1 C at 1.25 Å, 2 Ba at 2.77–2.91 Å
O ×1 at 0.4987 0.7031 0.9503; neighbours 1 C at 1.26 Å, 2 Ba at 2.78–2.91 Å
O ×1 at 0.0204 0.1441 0.3094; neighbours 1 C at 1.26 Å, 3 Ba at 2.74–2.96 Å
O ×1 at 0.9597 0.8564 0.6895; neighbours 1 C at 1.26 Å, 3 Ba at 2.72–2.97 Å
O ×1 at 0.2262 0.7500 0.4615; neighbours 1 C at 1.26 Å, 3 Ba at 2.79–3.56 Å
O ×1 at 0.7460 0.2479 0.5400; neighbours 1 C at 1.26 Å, 3 Ba at 2.79–3.52 Å
O ×1 at 0.2591 0.4482 0.3058; neighbours 1 C at 1.26 Å, 3 Ba at 2.81–3.54 Å
O ×1 at 0.7203 0.5464 0.6963; neighbours 1 C at 1.26 Å, 3 Ba at 2.83–3.56 Å
Volume 219.3 Å³ per formula unit, formation energy -32.14 eV per formula unit


Polymorphs of HgSb2O6 (±6 kJ/mol)

a) P4_2/mnm, 110.9 Å³ per formula unit, energy above the lowest 71.0 kJ/mol
   Hg: 6 O at 2.21–2.30 Å
   Sb: 6 O at 1.98–2.00 Å
   O: 2 Sb at 2.00 Å, 1 Hg at 2.21 Å
   O: 2 Sb at 1.98 Å, 1 Hg at 2.30 Å
b) P-31m, 116.2 Å³ per formula unit, energy above the lowest 0.0 kJ/mol
   Hg: 6 O at 2.37 Å
   Sb: 6 O at 1.98 Å
   O: 2 Sb at 1.98 Å, 1 Hg at 2.37 Å